## Crystal structures (computed, from a machine-learned potential, ±0.03 eV/atom)

### Li6V3P8O29
Space group P1 (No. 1), 92 atoms in the conventional cell
Cell: a = 9.601 Å, b = 9.606 Å, c = 13.821 Å, α = 89.63 °, β = 89.80 °, γ = 60.07 °
Li: neighbours 3 to 4 O at 1.80–2.29 Å
V: neighbours 6 O at 1.76–2.03 Å
P: neighbours 4 O at 1.46–1.61 Å
O: neighbours 1 to 2 P at 1.46–1.61 Å, 0 to 2 Li at 1.80–2.29 Å, 0 to 1 V at 1.76–2.03 Å
Volume 552.3 Å³ per formula unit, formation energy -2.532 eV/atom

### Li2V2P2O9
Space group P2_1/c (No. 14), 60 atoms in the conventional cell
Cell: a = 5.664 Å, b = 8.154 Å, c = 16.035 Å, β = 110.50 °
Li ×4 at 0.2711 0.4903 0.7202; neighbours 3 O at 1.85–1.92 Å
Li ×4 at 0.2418 0.4693 0.3547; neighbours 4 O at 1.84–2.02 Å
V ×2 at 0.5000 0.5000 0.0000; neighbours 6 O at 1.89–2.06 Å, 2 V at 2.83 Å
V ×2 at 0.0000 0.5000 0.0000; neighbours 6 O at 1.90–2.06 Å, 2 V at 2.83 Å
V ×4 at 0.3174 0.3072 0.5673; neighbours 7 O at 1.92–2.25 Å
P ×4 at 0.7106 0.3536 0.4592; neighbours 4 O at 1.53–1.55 Å
P ×4 at 0.9162 0.3135 0.1676; neighbours 4 O at 1.50–1.58 Å
O ×4 at 0.2267 0.5013 0.4762; neighbours 1 P at 1.53 Å, 1 Li at 2.00 Å, 1 V at 2.09 Å
O ×4 at 0.8451 0.4517 0.0936; neighbours 1 P at 1.58 Å, 2 V at 2.03–2.04 Å
O ×4 at 0.3245 0.4278 0.0743; neighbours 3 V at 1.89–1.92 Å
O ×4 at 0.9825 0.3964 0.2565; neighbours 1 P at 1.50 Å, 2 Li at 1.84–1.85 Å
O ×4 at 0.6092 0.4423 0.3692; neighbours 1 P at 1.53 Å, 2 Li at 1.87–2.02 Å, 1 V at 2.25 Å
O ×4 at 0.6845 0.2974 0.6512; neighbours 1 P at 1.54 Å, 1 Li at 1.96 Å, 1 V at 2.04 Å
O ×4 at 0.1367 0.2891 0.6600; neighbours 1 P at 1.54 Å, 1 Li at 1.92 Å, 1 V at 2.08 Å
O ×4 at 0.4981 0.2549 0.9698; neighbours 1 P at 1.55 Å, 2 V at 2.06–2.21 Å
O ×4 at 0.9438 0.2541 0.9718; neighbours 1 P at 1.54 Å, 2 V at 2.06–2.19 Å
Volume 173.4 Å³ per formula unit, formation energy -2.580 eV/atom

### Li2VPO5
Space group Pmn2_1 (No. 31), 18 atoms in the conventional cell
Cell: a = 6.533 Å, b = 4.025 Å, c = 6.535 Å
Li ×4 at 0.7662 0.5279 0.5211; neighbours 5 O at 2.03–2.16 Å
V ×2 at 0.5000 0.8717 0.2532; neighbours 6 O at 1.85–2.18 Å
P ×2 at 0.5000 0.0004 0.7538; neighbours 4 O at 1.53 Å
O ×2 at 0.5000 0.7817 0.9452; neighbours 1 P at 1.53 Å, 2 Li at 2.03 Å, 1 V at 2.05 Å
O ×2 at 0.5000 0.3308 0.2391; neighbours 2 V at 1.85–2.18 Å, 2 Li at 2.16 Å
O ×2 at 0.5000 0.7843 0.5609; neighbours 1 P at 1.53 Å, 2 Li at 2.04 Å, 1 V at 2.04 Å
O ×4 at 0.6923 0.2176 0.7553; neighbours 1 P at 1.53 Å, 2 Li at 2.03 Å, 1 V at 2.04 Å
Volume 85.9 Å³ per formula unit, formation energy -2.582 eV/atom

### Li5V3P8O29
Space group P1 (No. 1), 90 atoms in the conventional cell
Cell: a = 9.557 Å, b = 9.573 Å, c = 13.779 Å, α = 87.68 °, β = 88.32 °, γ = 60.33 °
Li: neighbours 4 to 5 O at 1.84–2.19 Å
V: neighbours 6 O at 1.73–2.04 Å
P: neighbours 4 O at 1.46–1.64 Å
O: neighbours 1 to 2 P at 1.46–1.64 Å, 0 to 2 Li at 1.84–2.19 Å, 0 to 1 V at 1.73–2.04 Å
Volume 547.2 Å³ per formula unit, formation energy -2.477 eV/atom

### Li3V3P8O29
Space group P1 (No. 1), 86 atoms in the conventional cell
Cell: a = 9.470 Å, b = 9.491 Å, c = 14.009 Å, α = 83.62 °, β = 85.21 °, γ = 61.10 °
Li: neighbours 4 to 5 O at 1.82–2.38 Å
V: neighbours 6 O at 1.74–2.03 Å
P: neighbours 4 O at 1.45–1.63 Å
O: neighbours 1 to 2 P at 1.45–1.63 Å, 0 to 2 Li at 1.82–2.38 Å, 0 to 1 V at 1.74–2.03 Å
Volume 547.5 Å³ per formula unit, formation energy -2.358 eV/atom

### Li4V3P8O29
Space group P1 (No. 1), 88 atoms in the conventional cell
Cell: a = 9.507 Å, b = 9.537 Å, c = 14.118 Å, α = 85.35 °, β = 86.64 °, γ = 60.39 °
Li: neighbours 3 to 5 O at 1.82–2.26 Å
V: neighbours 6 O at 1.71–2.04 Å
P: neighbours 4 O at 1.46–1.65 Å
O: neighbours 1 to 2 P at 1.46–1.65 Å, 0 to 2 Li at 1.82–2.26 Å, 0 to 1 V at 1.71–2.04 Å
Volume 554.5 Å³ per formula unit, formation energy -2.420 eV/atom

### Li6V3P8O29
Space group P1 (No. 1), 92 atoms in the conventional cell
Cell: a = 9.558 Å, b = 9.596 Å, c = 13.806 Å, α = 89.65 °, β = 89.07 °, γ = 60.17 °
Li: neighbours 4 to 5 O at 1.82–2.46 Å
V: neighbours 6 O at 1.75–2.03 Å
P: neighbours 4 O at 1.46–1.60 Å
O: neighbours 1 to 2 P at 1.46–1.60 Å, 0 to 3 Li at 1.82–2.46 Å, 0 to 1 V at 1.75–2.03 Å
Volume 549.1 Å³ per formula unit, formation energy -2.531 eV/atom

### LiVP2O7
Space group P2_1/c (No. 14), 44 atoms in the conventional cell
Cell: a = 6.679 Å, b = 8.024 Å, c = 9.267 Å, β = 107.43 °
Li ×4 at 0.2818 0.8890 0.9498; neighbours 4 O at 1.99–2.33 Å
V ×4 at 0.7797 0.7244 0.9940; neighbours 6 O at 1.90–2.10 Å
P ×4 at 0.9581 0.0868 0.7053; neighbours 4 O at 1.50–1.61 Å
P ×4 at 0.5491 0.5348 0.2110; neighbours 4 O at 1.50–1.61 Å
O ×4 at 0.4359 0.1742 0.3943; neighbours 1 P at 1.51 Å, 1 V at 2.05 Å
O ×4 at 0.9818 0.2357 0.6108; neighbours 1 P at 1.52 Å, 1 Li at 2.08 Å, 1 V at 2.10 Å
O ×4 at 0.6532 0.5612 0.8420; neighbours 1 P at 1.50 Å, 1 V at 1.92 Å
O ×4 at 0.2758 0.6052 0.7829; neighbours 2 P at 1.61 Å
O ×4 at 0.4155 0.4095 0.6248; neighbours 1 P at 1.54 Å, 1 V at 2.06 Å, 2 Li at 2.27–2.33 Å
O ×4 at 0.9679 0.9217 0.6310; neighbours 1 P at 1.50 Å, 1 V at 1.90 Å
O ×4 at 0.1027 0.0858 0.8667; neighbours 1 P at 1.52 Å, 1 Li at 1.99 Å, 1 V at 2.00 Å
Volume 118.5 Å³ per formula unit, formation energy -2.593 eV/atom

---

## Crystal structures (±3 kJ/mol per atom)

### Li3V3P4O16
Space group P2_1 (No. 4), 52 atoms in the conventional cell
Cell: a = 7.462 Å, b = 7.909 Å, c = 10.025 Å, β = 94.63 °
Li ×2 at 0.8407 0.6262 0.6716; neighbours 5 O at 1.84–2.26 Å
Li ×2 at 0.6493 0.3705 0.5759; neighbours 5 O at 1.83–2.23 Å
Li ×2 at 0.3620 0.8594 0.9223; neighbours 5 O at 1.91–2.10 Å
V ×2 at 0.8543 0.6405 0.1790; neighbours 5 O at 1.88–2.05 Å
V ×2 at 0.2553 0.5110 0.8704; neighbours 6 O at 1.92–2.15 Å
V ×2 at 0.2616 0.4958 0.3757; neighbours 6 O at 1.91–2.20 Å
P ×2 at 0.5540 0.1894 0.3572; neighbours 4 O at 1.49–1.56 Å
P ×2 at 0.0531 0.3024 0.1065; neighbours 4 O at 1.52–1.58 Å
P ×2 at 0.4477 0.7012 0.1467; neighbours 4 O at 1.52–1.56 Å
P ×2 at 0.0515 0.3121 0.5962; neighbours 4 O at 1.48–1.60 Å
O ×2 at 0.9969 0.1310 0.6521; neighbours 1 P at 1.60 Å, 2 V at 1.95–2.20 Å
O ×2 at 0.6902 0.1441 0.9642; neighbours 1 P at 1.52 Å, 1 V at 1.98 Å, 1 Li at 2.10 Å
O ×2 at 0.8050 0.8540 0.2853; neighbours 1 P at 1.57 Å, 2 V at 2.02–2.05 Å
O ×2 at 0.8970 0.4291 0.5879; neighbours 1 P at 1.48 Å, 2 Li at 1.84–1.90 Å
O ×2 at 0.7994 0.8626 0.7914; neighbours 1 P at 1.52 Å, 1 V at 2.00 Å, 1 Li at 2.26 Å
O ×2 at 0.5997 0.5694 0.6597; neighbours 1 P at 1.49 Å, 2 Li at 1.83 Å
O ×2 at 0.8954 0.4252 0.0951; neighbours 1 P at 1.52 Å, 1 V at 1.93 Å, 1 Li at 1.98 Å
O ×2 at 0.3001 0.6315 0.5335; neighbours 1 P at 1.55 Å, 1 V at 1.91 Å, 1 Li at 2.23 Å
O ×2 at 0.3506 0.6972 0.7759; neighbours 1 P at 1.56 Å, 1 V at 1.92 Å, 1 Li at 1.95 Å
O ×2 at 0.8691 0.8031 0.0351; neighbours 1 P at 1.58 Å, 2 V at 1.94–2.15 Å
O ×2 at 0.5145 0.8756 0.1043; neighbours 1 P at 1.54 Å, 1 V at 2.02 Å, 1 Li at 2.07 Å
O ×2 at 0.0077 0.6261 0.8561; neighbours 1 P at 1.52 Å, 1 V at 2.05 Å, 1 Li at 2.15 Å
O ×2 at 0.6107 0.5778 0.1546; neighbours 1 P at 1.56 Å, 1 V at 1.88 Å, 1 Li at 1.91 Å
O ×2 at 0.6364 0.1949 0.7202; neighbours 1 P at 1.52 Å, 1 Li at 2.01 Å, 1 V at 2.02 Å
O ×2 at 0.4999 0.3689 0.3976; neighbours 1 P at 1.54 Å, 1 Li at 2.03 Å, 1 V at 2.04 Å
O ×2 at 0.8547 0.8008 0.5324; neighbours 1 P at 1.52 Å, 1 Li at 1.97 Å, 1 V at 2.03 Å
Volume 294.8 Å³ per formula unit, formation energy -6551 kJ/mol

---

### Li2VP2O7
Space group R-3c (No. 167), 72 atoms in the conventional cell
Cell: a = 5.034 Å, c = 39.212 Å
Li ×12 at 0.3333 0.6667 0.0350; neighbours 3 O at 1.87 Å
V ×6 at 0.6667 0.3333 0.3333; neighbours 6 O at 2.15 Å
P ×12 at 0.0000 0.0000 0.2899; neighbours 4 O at 1.52–1.56 Å
O ×36 at 0.9468 0.3159 0.0321; neighbours 1 P at 1.52 Å, 1 Li at 1.87 Å, 1 V at 2.15 Å
O ×6 at 0.0000 0.0000 0.2500; neighbours 2 P at 1.56 Å
Volume 143.4 Å³ per formula unit, formation energy -2949 kJ/mol
Same arrangement of atoms: Li2MnP2O7, Li2FeP2O7, Li2NiP2O7

---

### Li6V3P8O29
Space group P1 (No. 1), 92 atoms in the conventional cell
Cell: a = 9.527 Å, b = 9.597 Å, c = 13.678 Å, α = 87.34 °, β = 87.36 °, γ = 60.85 °
Li: neighbours 4 to 5 O at 1.83–2.44 Å
V: neighbours 6 O at 1.76–2.01 Å
P: neighbours 4 O at 1.46–1.60 Å
O: neighbours 1 to 2 P at 1.46–1.60 Å, 0 to 3 Li at 1.83–2.44 Å, 0 to 1 V at 1.76–2.01 Å
Volume 545.3 Å³ per formula unit, formation energy -11236 kJ/mol

---

### Li3V3P8O29
Space group Cc (No. 9), 172 atoms in the conventional cell
Cell: a = 16.424 Å, b = 9.664 Å, c = 13.788 Å, β = 95.96 °
Li ×4 at 0.1111 0.2358 0.5707; neighbours 4 O at 1.85–2.07 Å
Li ×4 at 0.9625 0.2537 0.4319; neighbours 4 O at 1.88–2.02 Å
Li ×4 at 0.9763 0.9137 0.4979; neighbours 4 O at 1.89–2.12 Å
V ×4 at 0.0016 0.4078 0.2434; neighbours 6 O at 1.74–2.03 Å
V ×4 at 0.7775 0.2452 0.7381; neighbours 6 O at 1.82–1.89 Å
V ×4 at 0.2192 0.7587 0.2675; neighbours 6 O at 1.71–1.99 Å
P ×4 at 0.3589 0.4679 0.8265; neighbours 4 O at 1.48–1.59 Å
P ×4 at 0.1256 0.1890 0.3591; neighbours 4 O at 1.46–1.59 Å
P ×4 at 0.1563 0.4834 0.1282; neighbours 4 O at 1.46–1.61 Å
P ×4 at 0.0446 0.2964 0.8450; neighbours 4 O at 1.45–1.61 Å
P ×4 at 0.9482 0.2974 0.6541; neighbours 4 O at 1.48–1.59 Å
P ×4 at 0.8711 0.1830 0.1453; neighbours 4 O at 1.45–1.59 Å
P ×4 at 0.8460 0.4843 0.3724; neighbours 4 O at 1.46–1.64 Å
P ×4 at 0.6323 0.4623 0.6771; neighbours 4 O at 1.46–1.60 Å
O ×4 at 0.8726 0.8702 0.5469; neighbours 1 P at 1.45 Å, 1 Li at 1.94 Å
O ×4 at 0.3386 0.3785 0.3239; neighbours 1 P at 1.52 Å, 1 V at 1.89 Å
O ×4 at 0.2789 0.3800 0.8281; neighbours 1 P at 1.57 Å, 1 V at 1.81 Å
O ×4 at 0.2348 0.4023 0.1679; neighbours 1 P at 1.56 Å, 1 V at 1.82 Å
O ×4 at 0.1990 0.2677 0.3247; neighbours 1 P at 1.54 Å, 1 V at 1.85 Å
O ×4 at 0.0637 0.0728 0.1061; neighbours 1 P at 1.46 Å, 1 Li at 1.96 Å
O ×4 at 0.1354 0.2483 0.8400; neighbours 1 P at 1.57 Å, 1 V at 1.78 Å
O ×4 at 0.1570 0.3741 0.6777; neighbours 1 P at 1.54 Å, 1 V at 1.99 Å, 1 Li at 2.07 Å
O ×4 at 0.1384 0.4865 0.0224; neighbours 1 P at 1.46 Å
O ×4 at 0.0868 0.3996 0.1784; neighbours 1 P at 1.61 Å, 1 V at 1.74 Å
O ×4 at 0.0483 0.2785 0.3388; neighbours 1 P at 1.54 Å, 1 V at 1.92 Å, 1 Li at 2.02 Å
O ×4 at 0.9983 0.2311 0.7473; neighbours 2 P at 1.59–1.61 Å
O ×4 at 0.9902 0.2612 0.5676; neighbours 1 P at 1.48 Å, 2 Li at 1.88–2.00 Å
O ×4 at 0.0100 0.2422 0.9300; neighbours 1 P at 1.45 Å, 1 Li at 1.89 Å
O ×4 at 0.0451 0.4521 0.8280; neighbours 1 P at 1.52 Å, 1 V at 1.88 Å
O ×4 at 0.9467 0.2803 0.1741; neighbours 1 P at 1.58 Å, 1 V at 1.75 Å
O ×4 at 0.3886 0.5616 0.2227; neighbours 2 P at 1.59 Å
O ×4 at 0.4231 0.5707 0.4048; neighbours 1 P at 1.48 Å, 2 Li at 1.91–2.12 Å
O ×4 at 0.8605 0.2449 0.6526; neighbours 1 P at 1.53 Å, 1 V at 1.89 Å
O ×4 at 0.9472 0.4550 0.6730; neighbours 1 P at 1.55 Å, 1 V at 1.82 Å
O ×4 at 0.9138 0.3960 0.3364; neighbours 1 P at 1.53 Å, 1 Li at 2.01 Å, 1 V at 2.03 Å
O ×4 at 0.8348 0.3828 0.8089; neighbours 1 P at 1.55 Å, 1 V at 1.85 Å
O ×4 at 0.7961 0.2596 0.1725; neighbours 1 P at 1.52 Å, 1 V at 1.91 Å
O ×4 at 0.8457 0.4992 0.9775; neighbours 1 P at 1.46 Å
O ×4 at 0.7112 0.3708 0.6713; neighbours 1 P at 1.58 Å, 1 V at 1.82 Å
O ×4 at 0.7646 0.3952 0.3313; neighbours 1 P at 1.64 Å, 1 V at 1.71 Å
O ×4 at 0.6580 0.3852 0.1758; neighbours 1 P at 1.53 Å, 1 Li at 1.96 Å, 1 V at 1.96 Å
O ×4 at 0.1355 0.8581 0.9602; neighbours 1 P at 1.46 Å, 1 Li at 1.85 Å
O ×4 at 0.6125 0.4391 0.7869; neighbours 2 P at 1.59 Å
Volume 544.1 Å³ per formula unit, formation energy -9763 kJ/mol

---

### Li5V3P8O29
Space group P1 (No. 1), 90 atoms in the conventional cell
Cell: a = 9.580 Å, b = 9.587 Å, c = 13.845 Å, α = 90.14 °, β = 90.31 °, γ = 119.94 °
Li: neighbours 4 to 5 O at 1.83–2.34 Å
V: neighbours 6 O at 1.74–2.04 Å
P: neighbours 4 O at 1.45–1.64 Å
O: neighbours 1 to 2 P at 1.45–1.64 Å, 0 to 2 Li at 1.83–2.34 Å, 0 to 1 V at 1.74–2.04 Å
Volume 550.9 Å³ per formula unit, formation energy -10728 kJ/mol

---

### Li5V3P8O29
Space group P1 (No. 1), 90 atoms in the conventional cell
Cell: a = 9.524 Å, b = 9.600 Å, c = 13.945 Å, α = 89.31 °, β = 87.87 °, γ = 60.36 °
Li: neighbours 4 to 5 O at 1.81–2.41 Å
V: neighbours 6 O at 1.73–2.04 Å
P: neighbours 4 O at 1.46–1.66 Å
O: neighbours 1 to 2 P at 1.46–1.66 Å, 0 to 2 Li at 1.81–2.41 Å, 0 to 1 V at 1.73–2.04 Å
Volume 553.7 Å³ per formula unit, formation energy -10735 kJ/mol